# Relaxed crystal structures (calculated, ±1.2 kcal/mol per atom)

### K2BeSi4O13
Space group P2_1 (No. 4), 40 atoms in the conventional cell
Cell: a = 7.544 Å, b = 9.670 Å, c = 7.590 Å, β = 99.07 °
K ×2 at 0.4619 0.3277 0.3804; neighbours 9 O at 2.74–3.30 Å
K ×2 at 0.8700 0.1038 0.8949; neighbours 10 O at 2.73–3.30 Å
Be ×2 at 0.2779 0.9470 0.2808; neighbours 4 O at 1.62–1.67 Å
Si ×2 at 0.1742 0.1072 0.5612; neighbours 4 O at 1.58–1.64 Å
Si ×2 at 0.5876 0.8945 0.1175; neighbours 4 O at 1.57–1.64 Å
Si ×2 at 0.9431 0.8922 0.3701; neighbours 4 O at 1.58–1.64 Å
Si ×2 at 0.3287 0.1055 0.9758; neighbours 4 O at 1.57–1.64 Å
O ×2 at 0.1181 0.8384 0.3021; neighbours 1 Si at 1.58 Å, 1 Be at 1.63 Å, 1 K at 2.73 Å
O ×2 at 0.2125 0.0501 0.1152; neighbours 1 Si at 1.57 Å, 1 Be at 1.62 Å, 1 K at 2.89 Å
O ×2 at 0.3265 0.0414 0.4668; neighbours 1 Si at 1.58 Å, 1 Be at 1.67 Å, 2 K at 2.75–3.06 Å
O ×2 at 0.4574 0.8616 0.2551; neighbours 1 Si at 1.57 Å, 1 Be at 1.62 Å, 1 K at 2.76 Å
O ×2 at 0.7881 0.9434 0.2075; neighbours 2 Si at 1.63 Å, 1 K at 2.98 Å
O ×2 at 0.2122 0.0980 0.7777; neighbours 2 Si at 1.62 Å, 1 K at 2.86 Å
O ×2 at 0.1473 0.2727 0.5180; neighbours 2 Si at 1.64 Å, 1 K at 2.79 Å
O ×2 at 0.6125 0.7661 0.9837; neighbours 2 Si at 1.63 Å, 1 K at 2.80 Å
O ×2 at 0.9837 0.0252 0.5042; neighbours 2 Si at 1.64 Å, 1 K at 3.30 Å
O ×2 at 0.5155 0.0185 0.9765; neighbours 2 Si at 1.64 Å, 2 K at 2.96–3.30 Å
O ×2 at 0.8199 0.2798 0.2300; neighbours 1 O at 1.21 Å, 2 K at 3.13 Å
O ×2 at 0.6530 0.1110 0.5483; neighbours 3 K at 2.74–2.95 Å
O ×2 at 0.0552 0.8160 0.8403; neighbours 1 O at 1.21 Å, 2 K at 2.87–3.17 Å
Volume 273.4 Å³ per formula unit, formation energy -1134 kcal/mol

### Ba8Co7O21
Space group Fdd2 (No. 43), 288 atoms in the conventional cell
Cell: a = 11.446 Å, b = 17.271 Å, c = 19.792 Å
Ba ×16 at 0.7487 0.3832 0.6646; neighbours 11 O at 2.65–3.34 Å
Ba ×16 at 0.7578 0.8725 0.6679; neighbours 10 O at 2.57–3.06 Å
Ba ×16 at 0.2315 0.9958 0.8393; neighbours 10 O at 2.53–3.29 Å
Ba ×8 at 0.0000 0.0000 0.5841; neighbours 12 O at 2.70–3.40 Å
Ba ×8 at 0.5000 0.0000 0.5712; neighbours 10 O at 2.55–3.38 Å
Co ×16 at 0.9997 0.0681 0.7498; neighbours 6 O at 1.87–1.90 Å, 2 Co at 2.35–2.37 Å
Co ×16 at 0.0000 0.2056 0.7502; neighbours 6 O at 1.86–1.90 Å, 2 Co at 2.37–2.47 Å
Co ×16 at 0.5021 0.8485 0.7503; neighbours 6 O at 1.84–1.95 Å, 1 Co at 2.47 Å
Co ×8 at 0.5000 0.0000 0.7497; neighbours 6 O at 2.03–2.07 Å
O ×16 at 0.8611 0.3853 0.5365; neighbours 2 Co at 1.87–1.90 Å, 4 Ba at 2.63–2.90 Å
O ×16 at 0.1399 0.8861 0.5372; neighbours 2 Co at 1.88 Å, 4 Ba at 2.70–2.98 Å
O ×16 at 0.8615 0.8349 0.5363; neighbours 2 Co at 1.84–2.07 Å, 4 Ba at 2.59–3.40 Å
O ×16 at 0.6432 0.8336 0.5362; neighbours 2 Co at 1.85–2.03 Å, 4 Ba at 2.53–3.38 Å
O ×16 at 0.0019 0.8645 0.6760; neighbours 2 Co at 1.87–1.90 Å, 4 Ba at 2.68–2.96 Å
O ×16 at 0.4991 0.2269 0.8239; neighbours 2 Co at 1.87–1.95 Å, 4 Ba at 2.59–3.01 Å
O ×16 at 0.5014 0.9154 0.6771; neighbours 2 Co at 1.85–2.05 Å, 4 Ba at 2.55–3.29 Å
O ×16 at 0.8873 0.9997 0.7123; neighbours 2 Co at 1.90 Å, 4 Ba at 2.72–2.86 Å
O ×8 at 0.7500 0.2500 0.5748; neighbours 2 Co at 1.89 Å, 4 Ba at 2.67–2.91 Å
O ×16 at 0.8916 0.2763 0.7141; neighbours 2 Co at 1.88–1.92 Å, 4 Ba at 2.65–3.34 Å
O ×16 at 0.6109 0.7726 0.7135; neighbours 2 Co at 1.86–1.95 Å, 4 Ba at 2.57–3.06 Å
Volume 489.0 Å³ per formula unit, formation energy -1743 kcal/mol

### Ga2P3N3O12
Space group C2/c (No. 15), 80 atoms in the conventional cell
Cell: a = 14.556 Å, b = 9.974 Å, c = 8.923 Å, β = 108.34 °
Ga ×8 at 0.3480 0.9272 0.4305; neighbours 5 O at 1.82–2.05 Å
P ×4 at 0.5000 0.9965 0.7500; neighbours 4 O at 1.52 Å
P ×8 at 0.2336 0.1322 0.1805; neighbours 4 O at 1.48–1.73 Å
N ×4 at 0.5000 0.5958 0.2500; neighbours 2 N at 1.23 Å
N ×8 at 0.5809 0.6377 0.2584; neighbours 1 N at 1.23 Å, 1 O at 1.32 Å
O ×8 at 0.7216 0.7810 0.1774; neighbours 1 P at 1.49 Å, 1 Ga at 1.86 Å
O ×8 at 0.2441 0.0629 0.0399; neighbours 1 P at 1.48 Å, 1 Ga at 2.05 Å
O ×8 at 0.4356 0.9014 0.6254; neighbours 1 P at 1.54 Å, 1 Ga at 1.82 Å
O ×8 at 0.4405 0.0877 0.8211; neighbours 1 P at 1.52 Å, 1 Ga at 1.90 Å
O ×8 at 0.2967 0.0896 0.3410; neighbours 1 P at 1.50 Å, 1 Ga at 1.86 Å
O ×8 at 0.1196 0.0719 0.1652; neighbours 1 N at 1.32 Å, 1 P at 1.73 Å
Volume 307.4 Å³ per formula unit, formation energy -744 kcal/mol

### Li2CrSi4O10
Space group P2_1/m (No. 11), 68 atoms in the conventional cell
Cell: a = 10.964 Å, b = 7.538 Å, c = 11.071 Å, β = 111.12 °
Li ×2 at 0.4153 0.7500 0.1016; neighbours 4 O at 2.10 Å
Li ×2 at 0.4699 0.7500 0.4072; neighbours 5 O at 2.12–2.20 Å
Li ×2 at 0.1353 0.7500 0.6599; neighbours 4 O at 2.16–2.29 Å
Li ×2 at 0.1031 0.7500 0.0493; neighbours 4 O at 2.05–2.21 Å
Cr ×4 at 0.2883 0.9630 0.2211; neighbours 4 O at 1.97 Å
Si ×4 at 0.4092 0.5458 0.7601; neighbours 4 O at 1.58–1.64 Å
Si ×4 at 0.2371 0.0453 0.9109; neighbours 4 O at 1.58–1.66 Å
Si ×4 at 0.2604 0.4522 0.4894; neighbours 4 O at 1.58–1.64 Å
Si ×4 at 0.9726 0.4470 0.7230; neighbours 4 O at 1.59–1.65 Å
O ×2 at 0.4476 0.7500 0.8030; neighbours 2 Si at 1.62 Å
O ×4 at 0.2792 0.9474 0.6265; neighbours 2 Si at 1.64 Å, 1 Li at 2.29 Å
O ×2 at 0.3158 0.2500 0.5252; neighbours 2 Si at 1.64 Å, 1 Li at 2.19 Å
O ×4 at 0.3664 0.4563 0.8723; neighbours 2 Si at 1.62 Å
O ×4 at 0.4760 0.9336 0.2550; neighbours 1 Si at 1.58 Å, 1 Cr at 1.97 Å, 2 Li at 2.10–2.20 Å
O ×2 at 0.2003 0.2500 0.9288; neighbours 2 Si at 1.63 Å
O ×4 at 0.2570 0.9290 0.0351; neighbours 1 Si at 1.58 Å, 1 Cr at 1.98 Å, 2 Li at 2.11–2.21 Å
O ×4 at 0.3350 0.9497 0.4102; neighbours 1 Si at 1.58 Å, 1 Cr at 1.97 Å, 1 Li at 2.12 Å
O ×4 at 0.1182 0.5386 0.7844; neighbours 2 Si at 1.65 Å, 1 Li at 2.16 Å
O ×2 at 0.9908 0.2500 0.6733; neighbours 2 Si at 1.62 Å
O ×4 at 0.8967 0.9400 0.5919; neighbours 2 Si at 1.63 Å
O ×4 at 0.0973 0.9483 0.1739; neighbours 1 Si at 1.59 Å, 1 Cr at 1.97 Å, 1 Li at 2.05 Å
Volume 213.4 Å³ per formula unit, formation energy -1116 kcal/mol

### Mg2Si5N8
Space group Pbca (No. 61), 120 atoms in the conventional cell
Cell: a = 9.493 Å, b = 13.266 Å, c = 10.354 Å
Mg ×8 at 0.3728 0.5064 0.8999; neighbours 5 N at 2.17–2.32 Å
Mg ×8 at 0.4376 0.5796 0.6240; neighbours 4 N at 2.10–2.46 Å
Si ×8 at 0.2854 0.3537 0.5934; neighbours 4 N at 1.69–1.77 Å
Si ×8 at 0.2729 0.2246 0.8287; neighbours 4 N at 1.70–1.78 Å
Si ×8 at 0.5401 0.3490 0.7447; neighbours 4 N at 1.69–1.74 Å
Si ×8 at 0.5108 0.2835 0.0136; neighbours 4 N at 1.67–1.76 Å
Si ×8 at 0.3412 0.4540 0.1635; neighbours 4 N at 1.71–1.75 Å
N ×8 at 0.2267 0.5215 0.0640; neighbours 2 Si at 1.69–1.75 Å, 2 Mg at 2.15–2.20 Å
N ×8 at 0.4494 0.3968 0.0539; neighbours 2 Si at 1.67–1.71 Å, 2 Mg at 2.17–2.28 Å
N ×8 at 0.2272 0.3868 0.2591; neighbours 2 Si at 1.70–1.72 Å, 2 Mg at 2.14–2.24 Å
N ×8 at 0.5427 0.4763 0.7437; neighbours 2 Si at 1.69–1.73 Å, 2 Mg at 2.10–2.32 Å
N ×8 at 0.3835 0.1958 0.9625; neighbours 3 Si at 1.76–1.78 Å, 1 Mg at 2.46 Å
N ×8 at 0.6198 0.2842 0.6180; neighbours 3 Si at 1.74 Å
N ×8 at 0.3645 0.3135 0.7371; neighbours 3 Si at 1.73–1.75 Å
N ×8 at 0.6198 0.3013 0.8829; neighbours 3 Si at 1.72–1.74 Å
Volume 163.0 Å³ per formula unit, formation energy -415 kcal/mol

### Na9Zn4Nb2P9O36
Space group P1 (No. 1), 120 atoms in the conventional cell
Cell: a = 8.774 Å, b = 12.498 Å, c = 15.285 Å, α = 113.98 °, β = 106.53 °, γ = 90.21 °
Na: neighbours 5 to 10 O at 2.21–3.05 Å
Nb: neighbours 6 O at 1.88–2.10 Å
Zn: neighbours 5 to 6 O at 1.95–2.31 Å
P: neighbours 4 O at 1.48–1.63 Å
O: neighbours 1 P at 1.48–1.63 Å, 0 to 1 Nb at 1.88–2.10 Å, 0 to 3 Na at 2.21–3.05 Å, 0 to 1 Zn at 1.95–2.31 Å
Volume 727.2 Å³ per formula unit, formation energy -3450 kcal/mol